## CoV2O6 polymorphs (calculated, machine-learned potential, ±1.4 kcal/mol)

A) P-1, 98.7 Å³ per formula unit, energy above the lowest 0.0 kcal/mol; a = 4.797 Å, b = 7.160 Å, c = 8.844 Å, α = 102.2 °, β = 90.3 °, γ = 94.0 °
   V: 4 to 6 O at 1.61–2.36 Å
   Co: 6 O at 2.00–2.11 Å
   O: 1 to 3 V at 1.61–2.36 Å, 0 to 2 Co at 2.00–2.11 Å
B) C2/c, 119.3 Å³ per formula unit, energy above the lowest 5.0 kcal/mol; a = 9.936 Å, b = 8.903 Å, c = 5.784 Å, β = 111.1 °
   V: 4 O at 1.64–1.77 Å
   Co: 6 O at 2.03–2.14 Å
   O: 1 to 2 V at 1.64–1.77 Å, 0 to 2 Co at 2.03–2.14 Å
C) C2/m, 99.3 Å³ per formula unit, energy above the lowest 1.5 kcal/mol; a = 9.221 Å, b = 3.472 Å, c = 6.651 Å, β = 111.1 °
   V: 6 O at 1.67–2.70 Å
   Co: 6 O at 1.97–2.18 Å
   O: 1 to 3 V at 1.67–2.70 Å, 0 to 2 Co at 1.97–2.18 Å
D) P1, 104.1 Å³ per formula unit, energy above the lowest 13.2 kcal/mol; a = 4.945 Å, b = 5.060 Å, c = 5.133 Å, α = 60.9 °, β = 68.0 °, γ = 78.8 °
   V: 4 to 6 O at 1.63–2.30 Å
   Co: 6 O at 2.04–2.10 Å
   O: 1 to 2 V at 1.63–2.30 Å, 1 Co at 2.04–2.10 Å

## Relaxed crystal structures (±0.03 eV per atom)

Li2CoVO4
Space group P1 (No. 1), 24 atoms in the conventional cell
Cell: a = 5.070 Å, b = 5.856 Å, c = 7.669 Å, α = 100.91 °, β = 109.03 °, γ = 90.17 °
Li ×1 at 0.0015 0.4994 0.9962; neighbours 6 O at 2.03–2.26 Å
Li ×1 at 0.0031 0.6625 0.6684; neighbours 6 O at 2.04–2.18 Å
Li ×1 at 0.0010 0.9997 0.0003; neighbours 6 O at 2.03–2.25 Å
Li ×1 at 0.9991 0.3375 0.3318; neighbours 6 O at 2.02–2.24 Å
Li ×1 at 0.0002 0.8357 0.3359; neighbours 6 O at 2.01–2.17 Å
Li ×1 at 0.9987 0.1721 0.6662; neighbours 6 O at 2.07–2.29 Å
V ×1 at 0.4961 0.7363 0.0055; neighbours 6 O at 1.83–2.04 Å
V ×1 at 0.4987 0.0971 0.3358; neighbours 6 O at 1.88–2.05 Å
V ×1 at 0.5112 0.9052 0.6683; neighbours 6 O at 1.86–2.07 Å
Co ×1 at 0.4924 0.2479 0.0004; neighbours 6 O at 2.06–2.11 Å
Co ×1 at 0.4998 0.5894 0.3316; neighbours 6 O at 2.06–2.12 Å
Co ×1 at 0.5001 0.4153 0.6644; neighbours 6 O at 2.07–2.11 Å
O ×1 at 0.7202 0.0310 0.1778; neighbours 2 V at 1.90–2.04 Å, 3 Li at 2.05–2.25 Å, 1 Co at 2.11 Å
O ×1 at 0.7378 0.5590 0.1481; neighbours 1 V at 1.83 Å, 3 Li at 2.03–2.22 Å, 2 Co at 2.11 Å
O ×1 at 0.7327 0.8870 0.5015; neighbours 2 V at 1.95–2.04 Å, 1 Co at 2.06 Å, 3 Li at 2.07–2.18 Å
O ×1 at 0.7385 0.3658 0.4879; neighbours 1 V at 1.92 Å, 3 Li at 2.04–2.14 Å, 2 Co at 2.07 Å
O ×1 at 0.7328 0.7195 0.8355; neighbours 2 V at 1.92–2.03 Å, 3 Li at 2.05–2.15 Å, 1 Co at 2.09 Å
O ×1 at 0.7211 0.1815 0.8177; neighbours 1 V at 1.89 Å, 2 Co at 2.07 Å, 3 Li at 2.09–2.26 Å
O ×1 at 0.2600 0.2888 0.1788; neighbours 1 V at 1.94 Å, 3 Li at 2.02–2.16 Å, 2 Co at 2.06 Å
O ×1 at 0.2674 0.8044 0.1631; neighbours 2 V at 1.92–2.05 Å, 3 Li at 2.03–2.17 Å, 1 Co at 2.07 Å
O ×1 at 0.2693 0.6525 0.5155; neighbours 1 V at 1.86 Å, 3 Li at 2.05–2.24 Å, 2 Co at 2.08 Å
O ×1 at 0.2745 0.1066 0.4888; neighbours 2 V at 1.88–2.07 Å, 3 Li at 2.01–2.24 Å, 1 Co at 2.11 Å
O ×1 at 0.2603 0.4690 0.8388; neighbours 1 V at 1.94 Å, 3 Li at 2.04–2.12 Å, 2 Co at 2.07 Å
O ×1 at 0.2836 0.9368 0.8414; neighbours 2 V at 1.95–2.01 Å, 1 Co at 2.06 Å, 3 Li at 2.08–2.29 Å
Volume 70.3 Å³ per formula unit, formation energy -17.23 eV per formula unit

---

Li5Co3V2O10
Space group P1 (No. 1), 20 atoms in the conventional cell
Cell: a = 5.042 Å, b = 5.061 Å, c = 7.691 Å, α = 70.83 °, β = 71.64 °, γ = 79.38 °
Li ×1 at 0.2139 0.4958 0.6069; neighbours 6 O at 2.02–2.26 Å
Li ×1 at 0.3990 0.4790 0.2087; neighbours 6 O at 2.02–2.29 Å
Li ×1 at 0.4980 0.0076 0.4971; neighbours 6 O at 2.00–2.14 Å
Li ×1 at 0.6021 0.5145 0.7947; neighbours 6 O at 2.05–2.30 Å
Li ×1 at 0.7940 0.4888 0.3960; neighbours 6 O at 1.99–2.21 Å
V ×1 at 0.0981 0.9650 0.3161; neighbours 6 O at 1.76–2.07 Å, 1 V at 2.83 Å
V ×1 at 0.9008 0.0253 0.6901; neighbours 6 O at 1.79–2.06 Å, 1 V at 2.83 Å
Co ×1 at 0.9981 0.5006 0.0007; neighbours 6 O at 2.02–2.23 Å
Co ×1 at 0.6923 0.0110 0.0992; neighbours 6 O at 2.02–2.13 Å
Co ×1 at 0.3068 0.9981 0.8986; neighbours 6 O at 2.02–2.14 Å
O ×1 at 0.0466 0.7694 0.1650; neighbours 1 V at 1.85 Å, 3 Co at 2.07–2.23 Å, 2 Li at 2.09–2.13 Å
O ×1 at 0.3261 0.2354 0.0695; neighbours 3 Co at 2.02–2.08 Å, 2 Li at 2.02–2.30 Å, 1 V at 2.07 Å
O ×1 at 0.1388 0.2210 0.4501; neighbours 2 V at 1.92–1.97 Å, 4 Li at 2.00–2.26 Å
O ×1 at 0.2202 0.7655 0.7498; neighbours 1 V at 1.96 Å, 3 Li at 2.02–2.16 Å, 2 Co at 2.07 Å
O ×1 at 0.4153 0.7666 0.3467; neighbours 1 V at 1.76 Å, 4 Li at 2.08–2.21 Å, 1 Co at 2.13 Å
O ×1 at 0.5861 0.2335 0.6512; neighbours 1 V at 1.79 Å, 4 Li at 2.04–2.14 Å, 1 Co at 2.11 Å
O ×1 at 0.7761 0.2373 0.2487; neighbours 3 Li at 1.99–2.11 Å, 1 V at 2.01 Å, 2 Co at 2.04 Å
O ×1 at 0.8661 0.7770 0.5353; neighbours 2 V at 1.80–2.05 Å, 4 Li at 2.05–2.21 Å
O ×1 at 0.6665 0.7662 0.9370; neighbours 3 Co at 2.02–2.07 Å, 2 Li at 2.05–2.29 Å, 1 V at 2.06 Å
O ×1 at 0.9551 0.2424 0.8386; neighbours 1 V at 1.93 Å, 2 Li at 2.04–2.09 Å, 3 Co at 2.05–2.16 Å
Volume 175.2 Å³ per formula unit, formation energy -41.18 eV per formula unit

---

Li3CoV3O8
Space group R-3m (No. 166), 45 atoms in the conventional cell
Cell: a = 5.712 Å, c = 14.424 Å
Li ×9 at 0.8333 0.6667 0.1667; neighbours 6 O at 2.09–2.12 Å
V ×9 at 0.1667 0.3333 0.3333; neighbours 6 O at 1.97–1.99 Å, 4 V at 2.86 Å
Co ×3 at 0.6667 0.3333 0.3333; neighbours 6 O at 1.92 Å
O ×6 at 0.0000 0.0000 0.2555; neighbours 3 V at 1.99 Å, 3 Li at 2.09 Å
O ×18 at 0.5045 0.0090 0.2605; neighbours 1 Co at 1.92 Å, 2 V at 1.97 Å, 2 Li at 2.12 Å
Volume 135.8 Å³ per formula unit, formation energy -34.43 eV per formula unit